Relaxed crystal structures (computed, machine-learned potential, ±5 kJ/mol per atom)

VRu2Zn
Space group Fm-3m (No. 225), 16 atoms in the conventional cell
Cell: a = 5.972 Å
V ×4; neighbours 8 Ru at 2.59 Å, 6 Zn at 2.99 Å
Zn ×4; neighbours 8 Ru at 2.59 Å, 6 V at 2.99 Å
Ru ×8; neighbours 4 Zn at 2.59 Å, 4 V at 2.59 Å, 6 Ru at 2.99 Å
Volume 53.2 Å³ per formula unit, formation energy -95 kJ/mol
Same arrangement of atoms: TiPd2Al, MgPd2In, Lu2TcCu, NiCuAl2

NaMn2BiO6
Space group R3 (No. 146), 30 atoms in the conventional cell
Cell: a = 5.308 Å, c = 12.925 Å
Na ×3; neighbours 12 O at 2.31–3.01 Å
Mn ×3; neighbours 6 O at 1.86–1.96 Å
Mn ×3; neighbours 6 O at 1.88–1.94 Å
Bi ×3; neighbours 6 O at 2.33–2.35 Å
O ×9; neighbours 2 Mn at 1.86–1.94 Å, 1 Bi at 2.33 Å, 2 Na at 2.54–2.80 Å
O ×9; neighbours 2 Mn at 1.88–1.96 Å, 2 Na at 2.31–3.01 Å, 1 Bi at 2.35 Å
Volume 105.1 Å³ per formula unit, formation energy -1610 kJ/mol
Same arrangement of atoms: KEuHf2O6

LiMnH3B3O9
Space group Pbcn (No. 60), 136 atoms in the conventional cell
Cell: a = 11.315 Å, b = 8.951 Å, c = 13.772 Å
Li ×4; neighbours 4 O at 1.92–1.98 Å
Li ×4; neighbours 4 O at 1.96–2.03 Å
Mn ×8; neighbours 4 O at 1.59–1.78 Å
B ×8; neighbours 3 O at 1.35–1.39 Å
B ×8; neighbours 3 O at 1.36–1.39 Å
B ×8; neighbours 4 O at 1.46–1.48 Å
H ×8; neighbours 1 O at 0.98 Å
H ×8; neighbours 1 O at 0.98 Å
H ×8; neighbours 1 O at 0.98 Å
O ×8; neighbours 1 H at 0.98 Å, 1 B at 1.36 Å, 1 Li at 2.03 Å
O ×8; neighbours 1 H at 0.98 Å, 1 B at 1.37 Å, 1 Li at 1.92 Å
O ×8; neighbours 1 Mn at 1.59 Å, 1 Li at 1.98 Å
O ×8; neighbours 2 B at 1.35–1.46 Å
O ×8; neighbours 2 B at 1.36–1.46 Å
O ×8; neighbours 1 H at 0.98 Å, 1 Mn at 1.78 Å, 1 Li at 1.96 Å
O ×8; neighbours 1 B at 1.48 Å, 1 Mn at 1.73 Å
O ×8; neighbours 1 B at 1.47 Å, 1 Mn at 1.72 Å
O ×8; neighbours 2 B at 1.39 Å
Volume 174.3 Å³ per formula unit, formation energy -3226 kJ/mol

HgNO4
Space group P-1 (No. 2), 24 atoms in the conventional cell
Cell: a = 7.349 Å, b = 7.430 Å, c = 7.532 Å, α = 80.03 °, β = 62.84 °, γ = 85.16 °
Hg ×2; neighbours 3 O at 2.16–2.78 Å, 1 Hg at 2.50 Å
Hg ×2; neighbours 3 O at 2.15–2.78 Å, 1 Hg at 2.51 Å
N ×2; neighbours 3 O at 1.22–1.30 Å
N ×2; neighbours 3 O at 1.23–1.30 Å
O ×2; neighbours 1 O at 1.20 Å
O ×2; neighbours 1 O at 1.20 Å
O ×2; neighbours 1 N at 1.25 Å, 2 Hg at 2.62–2.78 Å
O ×2; neighbours 1 N at 1.23 Å, 2 Hg at 2.76–2.78 Å
O ×2; neighbours 1 N at 1.30 Å, 1 Hg at 2.16 Å
O ×2; neighbours 1 N at 1.30 Å, 1 Hg at 2.15 Å
O ×2; neighbours 1 N at 1.22 Å
O ×2; neighbours 1 N at 1.23 Å
Volume 90.1 Å³ per formula unit, formation energy -139 kJ/mol